# Relaxed crystal structure (computed, ±0.03 eV per atom)

Rb2ErCl5
Space group Pnma (No. 62), 32 atoms in the conventional cell
Cell: a = 9.209 Å, b = 7.246 Å, c = 14.532 Å
Rb ×4 at 0.1759 0.7500 0.4138; neighbours 10 Cl at 3.28–3.72 Å
Rb ×4 at 0.4659 0.7500 0.7081; neighbours 10 Cl at 3.18–3.69 Å
Er ×4 at 0.1915 0.7500 0.0634; neighbours 6 Cl at 2.53–2.69 Å
Cl ×4 at 0.0312 0.7500 0.2077; neighbours 1 Er at 2.56 Å, 4 Rb at 3.28–3.72 Å
Cl ×8 at 0.3550 0.4874 0.1130; neighbours 1 Er at 2.53 Å, 4 Rb at 3.38–3.69 Å
Cl ×4 at 0.2816 0.7500 0.8934; neighbours 1 Er at 2.61 Å, 4 Rb at 3.18–3.66 Å
Cl ×4 at 0.0000 0.0000 0.0000; neighbours 2 Er at 2.69 Å, 4 Rb at 3.54–3.71 Å
Volume 242.4 Å³ per formula unit, formation energy -20.06 eV per formula unit


# Relaxed crystal structures (±1.2 kcal/mol per atom)

### Rb3ErCl6
Space group Fm-3m (No. 225), 40 atoms in the conventional cell
Cell: a = 11.219 Å
Rb ×8 at 0.7500 0.2500 0.7500; neighbours 12 Cl at 3.97 Å
Rb ×4 at 0.0000 0.0000 0.0000; neighbours 6 Cl at 3.02 Å
Er ×4 at 0.0000 0.0000 0.5000; neighbours 6 Cl at 2.59 Å
Cl ×24 at 0.7307 0.5000 0.5000; neighbours 1 Er at 2.59 Å, 5 Rb at 3.02–3.97 Å
Volume 353.0 Å³ per formula unit, formation energy -553 kcal/mol
Same arrangement of atoms: Rb3SbCl6, Cs3ScCl6, Rb3EuCl6, K3IrF6

---

### EuCl2
Space group P4_2/mnm (No. 136), 6 atoms in the conventional cell
Cell: a = 6.629 Å, c = 4.434 Å
Eu ×2 at 0.0000 0.0000 0.0000; neighbours 6 Cl at 2.86–2.87 Å
Cl ×4 at 0.3049 0.3049 0.0000; neighbours 3 Eu at 2.86–2.87 Å
Volume 97.4 Å³ per formula unit, formation energy -192 kcal/mol
Same arrangement of atoms: PmCl2, MnO2, YbBr2, PtO2

---

### Eu7Cl2F12
Space group P-6 (No. 174), 21 atoms in the conventional cell
Cell: a = 9.974 Å, c = 3.885 Å
Eu ×1 at 0.3333 0.6667 0.0000; neighbours 9 F at 2.40–2.70 Å
Eu ×3 at 0.0342 0.2558 0.0000; neighbours 7 F at 2.42–2.78 Å, 2 Cl at 3.09 Å
Eu ×3 at 0.4483 0.3791 0.5000; neighbours 7 F at 2.46–2.57 Å, 2 Cl at 3.12 Å
Cl ×1 at 0.6667 0.3333 0.0000; neighbours 6 Eu at 3.12 Å
Cl ×1 at 0.0000 0.0000 0.5000; neighbours 6 Eu at 3.09 Å
F ×3 at 0.4908 0.5477 0.0000; neighbours 4 Eu at 2.40–2.46 Å
F ×3 at 0.2720 0.2368 0.0000; neighbours 4 Eu at 2.47–2.53 Å
F ×3 at 0.7214 0.6186 0.5000; neighbours 4 Eu at 2.45–2.57 Å
F ×3 at 0.2377 0.4508 0.5000; neighbours 5 Eu at 2.53–2.78 Å
Volume 334.7 Å³ per formula unit, formation energy -1933 kcal/mol

---

### Eu2Cl2F
Space group C2/m (No. 12), 10 atoms in the conventional cell
Cell: a = 15.362 Å, b = 3.867 Å, c = 4.040 Å, β = 105.08 °
Eu ×4 at 0.3870 0.5000 0.3855; neighbours 2 F at 2.56 Å, 5 Cl at 2.96–3.08 Å
Cl ×4 at 0.1795 0.5000 0.1802; neighbours 5 Eu at 2.96–3.08 Å
F ×2 at 0.5000 0.0000 0.5000; neighbours 4 Eu at 2.56 Å
Volume 115.9 Å³ per formula unit, formation energy -320 kcal/mol

---

### EuHCl
Space group P4/nmm (No. 129), 6 atoms in the conventional cell, origin choice 2
Cell: a = 4.036 Å, c = 6.822 Å
Eu ×2 at 0.7500 0.7500 0.7975; neighbours 4 H at 2.45 Å, 5 Cl at 3.03–3.05 Å
H ×2 at 0.7500 0.2500 0.0000; neighbours 4 Eu at 2.45 Å
Cl ×2 at 0.7500 0.7500 0.3507; neighbours 5 Eu at 3.03–3.05 Å
Volume 55.6 Å³ per formula unit, formation energy -126 kcal/mol
Same arrangement of atoms: CeSF, TaNS

---

### Eu2HCl2
Space group P-3m1 (No. 164), 5 atoms in the conventional cell
Cell: a = 4.147 Å, c = 8.832 Å
Eu ×2 at 0.3333 0.6667 0.6737; neighbours 3 Cl at 2.83 Å, 3 H at 2.84 Å
H ×1 at 0.0000 0.0000 0.5000; neighbours 6 Eu at 2.84 Å
Cl ×2 at 0.3333 0.6667 0.1551; neighbours 3 Eu at 2.83 Å
Volume 131.4 Å³ per formula unit, formation energy -192 kcal/mol

---

### Eu2H3Cl
Space group P-3m1 (No. 164), 6 atoms in the conventional cell
Cell: a = 4.035 Å, c = 6.768 Å
Eu ×2 at 0.6667 0.3333 0.7027; neighbours 7 H at 2.35–2.70 Å, 3 Cl at 3.08 Å
H ×2 at 0.6667 0.3333 0.3421; neighbours 4 Eu at 2.35–2.44 Å
H ×1 at 0.0000 0.0000 0.5000; neighbours 6 Eu at 2.70 Å
Cl ×1 at 0.0000 0.0000 0.0000; neighbours 6 Eu at 3.08 Å
Volume 95.5 Å³ per formula unit, formation energy -169 kcal/mol
Same arrangement of atoms: Eu2H3Br

---

### K2EuCl5
Space group Pnma (No. 62), 32 atoms in the conventional cell
Cell: a = 12.534 Å, b = 8.578 Å, c = 7.859 Å
K ×8 at 0.6716 0.9947 0.0534; neighbours 9 Cl at 3.11–3.83 Å
Eu ×4 at 0.9946 0.2500 0.0753; neighbours 7 Cl at 2.70–2.79 Å
Cl ×4 at 0.7044 0.2500 0.3375; neighbours 1 Eu at 2.72 Å, 4 K at 3.11–3.15 Å
Cl ×4 at 0.8199 0.2500 0.8737; neighbours 1 Eu at 2.70 Å, 4 K at 3.20–3.28 Å
Cl ×4 at 0.9920 0.2500 0.4236; neighbours 1 Eu at 2.74 Å, 4 K at 3.11–3.15 Å
Cl ×8 at 0.9233 0.5436 0.1664; neighbours 2 Eu at 2.77–2.79 Å, 3 K at 3.29–3.83 Å
Volume 211.2 Å³ per formula unit, formation energy -442 kcal/mol